Crystal structures of CoTiN2 (computed, ±7 meV/atom)

A) Pnma, 42.2 Å³ per formula unit, relative energy 0 meV/atom; a = 5.944 Å, b = 4.149 Å, c = 6.837 Å
   Ti (0.595, 0.750, 0.129): 5 N at 1.94–2.08 Å
   Co (0.581, 0.750, 0.636): 5 N at 1.98–2.08 Å
   N (0.585, 0.250, 0.113): 3 Ti at 1.97–2.08 Å, 2 Co at 1.98 Å
   N (0.575, 0.250, 0.628): 2 Ti at 1.94–1.97 Å, 3 Co at 2.03–2.08 Å

B) P-3m1, 35.5 Å³ per formula unit, relative energy 147 meV/atom; a = 2.923 Å, c = 9.590 Å
   Ti (0.667, 0.333, 0.252): 6 N at 2.05–2.15 Å
   Co (0.000, 0.000, 0.000): 6 N at 2.00 Å
   Co (0.000, 0.000, 0.500): 6 N at 2.08 Å
   N (0.667, 0.333, 0.887): 3 Co at 2.00 Å, 3 Ti at 2.15 Å
   N (0.333, 0.667, 0.373): 3 Ti at 2.05 Å, 3 Co at 2.08 Å


Relaxed crystal structures (±0.05 eV/atom)

Li2Co3TiO8
Space group R-3m (No. 166), 42 atoms in the conventional cell
Cell: a = 5.685 Å, c = 13.878 Å
Li ×6; neighbours 4 O at 1.89–1.96 Å
Ti ×3; neighbours 6 O at 1.95 Å
Co ×9; neighbours 6 O at 1.90 Å
O ×18; neighbours 1 Li at 1.89 Å, 2 Co at 1.90 Å, 1 Ti at 1.95 Å
O ×6; neighbours 3 Co at 1.90 Å, 1 Li at 1.96 Å
Volume 129.5 Å³ per formula unit, formation energy -1.923 eV/atom

CoH8Cl2O4
Space group P2_1/c (No. 14), 60 atoms in the conventional cell
Cell: a = 5.790 Å, b = 10.813 Å, c = 13.271 Å, β = 98.42 °
Co ×4; neighbours 4 O at 1.72–2.00 Å
H ×4; neighbours 1 O at 0.98 Å
H ×4; neighbours 1 O at 0.98 Å
H ×4; neighbours 1 O at 1.00 Å
H ×4; neighbours 1 O at 0.98 Å
H ×4; neighbours 1 Cl at 1.30 Å
H ×4
H ×4; neighbours 1 O at 0.98 Å
H ×4; neighbours 1 O at 0.97 Å
Cl ×4; neighbours 1 H at 1.30 Å
Cl ×4
O ×4; neighbours 2 H at 0.97 Å, 1 Co at 2.00 Å
O ×4; neighbours 1 H at 0.98 Å, 1 Co at 1.79 Å
O ×4; neighbours 1 H at 1.00 Å, 1 Co at 1.72 Å
O ×4; neighbours 2 H at 0.98 Å, 1 Co at 1.99 Å
Volume 205.5 Å³ per formula unit, formation energy -0.852 eV/atom

Li3La
Space group Fm-3m (No. 225), 16 atoms in the conventional cell
Cell: a = 7.461 Å
Li ×8; neighbours 4 La at 3.23 Å
Li ×4; neighbours 6 La at 3.73 Å
La ×4; neighbours 14 Li at 3.23–3.73 Å
Volume 103.8 Å³ per formula unit, formation energy 0.185 eV/atom